Relaxed crystal structures (calculated, ±0.05 eV/atom)

CsMg14Sn
Space group P-6m2 (No. 187), 16 atoms in the conventional cell
Cell: a = 6.556 Å, c = 10.816 Å
Cs ×1 at 0.6667 0.3333 0.5000; neighbours 18 Mg at 3.28–4.60 Å
Mg ×3 at 0.6550 0.8275 0.0000; neighbours 10 Mg at 3.12–3.39 Å, 2 Sn at 3.28 Å
Mg ×3 at 0.6757 0.8379 0.5000; neighbours 10 Mg at 3.19–3.46 Å, 2 Cs at 3.28 Å
Mg ×6 at 0.8381 0.1619 0.2287; neighbours 10 Mg at 3.12–3.46 Å, 1 Sn at 3.15 Å, 1 Cs at 3.52 Å
Mg ×2 at 0.3333 0.6667 0.2576; neighbours 12 Mg at 3.26–3.33 Å, 3 Cs at 4.60 Å
Sn ×1 at 0.6667 0.3333 0.0000; neighbours 12 Mg at 3.15–3.28 Å
Volume 402.6 Å³ per formula unit, formation energy 0.144 eV/atom
Same arrangement of atoms: CsMg14Fe, RbMg14W

NaV5MoO15
Space group Cm (No. 8), 44 atoms in the conventional cell
Cell: a = 15.330 Å, b = 3.668 Å, c = 10.040 Å, β = 108.99 °
Na ×2 at 0.9968 0.0000 0.4010; neighbours 7 O at 2.41–2.62 Å
V ×2 at 0.7889 0.5000 0.4162; neighbours 6 O at 1.59–2.73 Å
V ×2 at 0.7095 0.0000 0.5864; neighbours 6 O at 1.60–2.64 Å
V ×2 at 0.8365 0.5000 0.1027; neighbours 6 O at 1.62–2.29 Å
V ×2 at 0.6642 0.0000 0.9033; neighbours 6 O at 1.58–2.31 Å
V ×2 at 0.6271 0.5000 0.1266; neighbours 6 O at 1.60–2.26 Å
Mo ×2 at 0.8867 0.0000 0.8827; neighbours 6 O at 1.69–2.21 Å
O ×2 at 0.7398 0.5000 0.5737; neighbours 3 V at 1.91–1.96 Å
O ×2 at 0.7576 0.0000 0.4286; neighbours 3 V at 1.91–1.95 Å
O ×2 at 0.7630 0.5000 0.2285; neighbours 3 V at 1.80–2.00 Å
O ×2 at 0.7358 0.0000 0.7735; neighbours 2 V at 1.79–1.96 Å, 1 Mo at 2.21 Å
O ×2 at 0.6884 0.5000 0.9499; neighbours 4 V at 1.90–2.29 Å
O ×2 at 0.8175 0.0000 0.0424; neighbours 3 V at 1.92–2.31 Å, 1 Mo at 2.19 Å
O ×2 at 0.9362 0.5000 0.2242; neighbours 1 V at 1.62 Å, 2 Na at 2.51 Å
O ×2 at 0.5650 0.0000 0.7882; neighbours 1 V at 1.58 Å
O ×2 at 0.5031 0.5000 0.9897; neighbours 1 Mo at 1.76 Å, 1 V at 1.95 Å
O ×2 at 0.6039 0.5000 0.2713; neighbours 2 V at 1.60–2.73 Å, 1 Na at 2.41 Å
O ×2 at 0.8898 0.0000 0.7158; neighbours 1 Mo at 1.69 Å, 1 V at 2.64 Å
O ×2 at 0.8988 0.5000 0.4734; neighbours 1 V at 1.59 Å, 2 Na at 2.62 Å
O ×2 at 0.5994 0.0000 0.5233; neighbours 1 V at 1.60 Å, 2 Na at 2.47 Å
O ×2 at 0.6347 0.0000 0.0822; neighbours 3 V at 1.90–1.99 Å
O ×2 at 0.8661 0.5000 0.9185; neighbours 2 Mo at 1.91 Å, 1 V at 2.04 Å
Volume 266.9 Å³ per formula unit, formation energy -2.339 eV/atom

Mg14NbSiO16
Space group Cm (No. 8), 64 atoms in the conventional cell
Cell: a = 11.986 Å, b = 11.960 Å, c = 4.311 Å, β = 90.02 °
Mg ×4 at 0.2514 0.2510 0.0049; neighbours 6 O at 1.98–2.16 Å
Mg ×4 at 0.1243 0.1237 0.5029; neighbours 6 O at 2.10–2.20 Å
Mg ×4 at 0.8757 0.8760 0.5012; neighbours 6 O at 2.08–2.19 Å
Mg ×4 at 0.3725 0.8716 0.5057; neighbours 6 O at 2.07–2.17 Å
Mg ×4 at 0.6274 0.1279 0.5057; neighbours 6 O at 2.07–2.16 Å
Mg ×2 at 0.2425 0.0000 0.0048; neighbours 6 O at 2.07–2.24 Å
Mg ×4 at 0.5049 0.2520 0.0046; neighbours 6 O at 2.05–2.20 Å
Mg ×2 at 0.7434 0.0000 0.0054; neighbours 6 O at 2.05–2.16 Å
Nb ×2 at 0.4980 0.0000 0.0058; neighbours 6 O at 2.16–2.22 Å
Si ×2 at 0.9780 0.0000 0.9799; neighbours 3 O at 1.65–1.91 Å
O ×4 at 0.6337 0.3651 0.0069; neighbours 5 Mg at 1.98–2.18 Å
O ×4 at 0.3720 0.1348 0.0057; neighbours 5 Mg at 2.01–2.24 Å, 1 Nb at 2.21 Å
O ×4 at 0.8732 0.1193 0.0086; neighbours 1 Si at 1.91 Å, 5 Mg at 2.11–2.20 Å
O ×4 at 0.6311 0.8706 0.0057; neighbours 5 Mg at 2.03–2.16 Å, 1 Nb at 2.22 Å
O ×2 at 0.2493 0.0000 0.5061; neighbours 6 Mg at 2.11–2.16 Å
O ×4 at 0.5005 0.2521 0.5061; neighbours 6 Mg at 2.10–2.16 Å
O ×2 at 0.7500 0.0000 0.5065; neighbours 6 Mg at 2.11–2.16 Å
O ×2 at 0.9996 0.0000 0.3569; neighbours 1 Si at 1.65 Å, 4 Mg at 2.19 Å
O ×4 at 0.7530 0.7535 0.5064; neighbours 6 Mg at 2.07–2.19 Å
O ×2 at 0.5001 0.0000 0.5058; neighbours 2 Nb at 2.16 Å, 4 Mg at 2.16 Å
Volume 309.0 Å³ per formula unit, formation energy -2.800 eV/atom

RbW2O6
Space group Fd-3m (No. 227), 72 atoms in the conventional cell, origin choice 2
Cell: a = 10.260 Å
Rb ×8 at 0.1250 0.1250 0.6250; neighbours 18 O at 3.22–3.69 Å
W ×16 at 0.0000 0.5000 0.5000; neighbours 6 O at 1.92 Å
O ×48 at 0.3114 0.6250 0.6250; neighbours 2 W at 1.92 Å, 3 Rb at 3.22–3.69 Å
Volume 135.0 Å³ per formula unit, formation energy -2.219 eV/atom
Same arrangement of atoms: CsCu2F6, CsOs2O6, CsW2O6

Tl2Sr2Cu3La2O10
Space group I4/mmm (No. 139), 38 atoms in the conventional cell
Cell: a = 3.909 Å, c = 35.105 Å
Sr ×4 at 0.5000 0.5000 0.8529; neighbours 9 O at 2.58–2.80 Å
La ×4 at 0.5000 0.5000 0.9505; neighbours 8 O at 2.46–2.62 Å
Tl ×4 at 0.5000 0.5000 0.7192; neighbours 6 O at 2.07–2.76 Å
Cu ×4 at 0.5000 0.5000 0.5956; neighbours 5 O at 1.96–2.27 Å
Cu ×2 at 0.0000 0.0000 0.0000; neighbours 4 O at 1.95 Å
O ×8 at 0.5000 0.0000 0.5921; neighbours 2 Cu at 1.96 Å, 2 La at 2.46 Å, 2 Sr at 2.75 Å
O ×4 at 0.5000 0.0000 0.5000; neighbours 2 Cu at 1.95 Å, 4 La at 2.62 Å
O ×4 at 0.5000 0.5000 0.7795; neighbours 5 Tl at 2.12–2.76 Å, 1 Sr at 2.58 Å
O ×4 at 0.5000 0.5000 0.6603; neighbours 1 Tl at 2.07 Å, 1 Cu at 2.27 Å, 4 Sr at 2.80 Å
Volume 268.2 Å³ per formula unit, formation energy -1.985 eV/atom
Same arrangement of atoms: Tl2Sr2Cu3Pr2O10

Mg30TiSiO32
Space group Cm (No. 8), 128 atoms in the conventional cell
Cell: a = 11.930 Å, b = 11.912 Å, c = 8.449 Å, β = 90.15 °
Mg ×4 at 0.7546 0.7461 0.9987; neighbours 6 O at 1.93–2.14 Å
Mg ×2 at 0.4984 0.5000 0.5012; neighbours 6 O at 2.02–2.13 Å
Mg ×4 at 0.2494 0.2510 0.5017; neighbours 6 O at 2.09–2.11 Å
Mg ×2 at 0.0012 0.5000 0.4920; neighbours 6 O at 1.93–2.13 Å
Mg ×4 at 0.0068 0.7492 0.0003; neighbours 6 O at 2.03–2.24 Å
Mg ×2 at 0.7434 0.5000 0.0011; neighbours 6 O at 2.02–2.12 Å
Mg ×2 at 0.2400 0.5000 0.0001; neighbours 6 O at 2.07–2.26 Å
Mg ×4 at 0.0006 0.7498 0.4999; neighbours 6 O at 2.10–2.13 Å
Mg ×2 at 0.7483 0.5000 0.5003; neighbours 6 O at 2.10–2.12 Å
Mg ×2 at 0.2487 0.5000 0.4997; neighbours 6 O at 2.10–2.13 Å
Mg ×4 at 0.8744 0.8740 0.7499; neighbours 6 O at 2.10–2.12 Å
Mg ×4 at 0.6255 0.6254 0.7481; neighbours 6 O at 2.09–2.13 Å
Mg ×4 at 0.1220 0.6221 0.7555; neighbours 6 O at 2.09–2.21 Å
Mg ×4 at 0.8775 0.3778 0.7409; neighbours 6 O at 2.05–2.27 Å
Mg ×4 at 0.8750 0.8750 0.2506; neighbours 6 O at 2.10–2.12 Å
Mg ×4 at 0.1240 0.1244 0.2531; neighbours 6 O at 2.09–2.14 Å
Mg ×4 at 0.1292 0.6297 0.2453; neighbours 6 O at 2.06–2.27 Å
Mg ×4 at 0.8701 0.3714 0.2589; neighbours 6 O at 2.01–2.12 Å
Ti ×2 at 0.4976 0.5000 1.0000; neighbours 6 O at 2.12–2.20 Å
Si ×2 at 0.9788 0.5000 0.0224; neighbours 3 O at 1.85 Å
O ×2 at 0.4997 0.5000 0.7407; neighbours 5 Mg at 2.02–2.12 Å, 1 Ti at 2.19 Å
O ×4 at 0.7530 0.7467 0.7487; neighbours 6 Mg at 2.09–2.21 Å
O ×2 at 0.9977 0.5000 0.7204; neighbours 5 Mg at 1.93–2.10 Å
O ×2 at 0.4988 0.5000 0.2605; neighbours 5 Mg at 2.03–2.11 Å, 1 Ti at 2.20 Å
O ×4 at 0.7515 0.7480 0.2525; neighbours 6 Mg at 2.01–2.14 Å
O ×2 at 0.9904 0.5000 0.2410; neighbours 1 Si at 1.85 Å, 5 Mg at 2.11–2.27 Å
O ×4 at 0.0003 0.7483 0.7516; neighbours 6 Mg at 2.09–2.13 Å
O ×2 at 0.7507 0.5000 0.7507; neighbours 6 Mg at 2.10–2.12 Å
O ×2 at 0.2486 0.5000 0.7520; neighbours 6 Mg at 2.10–2.13 Å
O ×4 at 0.0001 0.7495 0.2492; neighbours 6 Mg at 2.10–2.12 Å
O ×2 at 0.7474 0.5000 0.2521; neighbours 6 Mg at 2.09–2.12 Å
O ×2 at 0.2485 0.5000 0.2474; neighbours 6 Mg at 2.09–2.13 Å
O ×4 at 0.8768 0.8693 0.0002; neighbours 5 Mg at 2.07–2.26 Å, 1 Ti at 2.12 Å
O ×4 at 0.6279 0.6239 0.0001; neighbours 5 Mg at 2.02–2.14 Å, 1 Ti at 2.14 Å
O ×4 at 0.1387 0.6412 0.0024; neighbours 5 Mg at 1.93–2.11 Å
O ×4 at 0.8753 0.3845 0.0099; neighbours 1 Si at 1.85 Å, 5 Mg at 2.09–2.27 Å
O ×4 at 0.3740 0.3744 0.5003; neighbours 6 Mg at 2.09–2.12 Å
O ×4 at 0.1249 0.1258 0.5009; neighbours 6 Mg at 2.09–2.13 Å
O ×4 at 0.1253 0.6254 0.4938; neighbours 6 Mg at 2.09–2.21 Å
O ×4 at 0.8740 0.3743 0.4965; neighbours 6 Mg at 2.01–2.13 Å
Volume 600.4 Å³ per formula unit, formation energy -2.997 eV/atom